# Crystal structures (calculated, ±0.05 eV per atom)

RbDyI3
Space group Cmcm (No. 63), 20 atoms in the conventional cell
Cell: a = 4.628 Å, b = 15.257 Å, c = 11.845 Å
Rb ×4 at 0.5000 0.2490 0.2500; neighbours 8 I at 3.61–3.97 Å
Dy ×4 at 0.0000 0.0000 0.0000; neighbours 6 I at 3.14–3.19 Å
I ×8 at 0.0000 0.3620 0.0528; neighbours 2 Dy at 3.19 Å, 3 Rb at 3.71–3.97 Å
I ×4 at 0.0000 0.0678 0.2500; neighbours 2 Dy at 3.14 Å, 2 Rb at 3.61 Å
Volume 209.1 Å³ per formula unit, formation energy -7.98 eV per formula unit

Re5Ni2As12
Space group Pnnm (No. 58), 38 atoms in the conventional cell
Cell: a = 12.527 Å, b = 15.579 Å, c = 3.191 Å
Re ×4 at 0.6841 0.6016 0.0000; neighbours 6 As at 2.47–2.55 Å, 4 Re at 2.97–3.19 Å
Re ×4 at 0.0801 0.7612 0.0000; neighbours 6 As at 2.45–2.57 Å, 1 Ni at 2.93 Å, 4 Re at 2.97–3.19 Å
Re ×2 at 0.5000 0.0000 0.0000; neighbours 6 As at 2.44–2.50 Å, 2 Re at 3.19 Å
Ni ×4 at 0.8717 0.8462 0.0000; neighbours 6 As at 2.29–2.45 Å, 1 Re at 2.93 Å
As ×4 at 0.0945 0.5979 0.0000; neighbours 3 Re at 2.50–2.55 Å, 1 As at 2.54 Å
As ×4 at 0.4310 0.7629 0.0000; neighbours 2 Ni at 2.45 Å, 2 Re at 2.49 Å, 1 As at 2.51 Å
As ×4 at 0.2732 0.2435 0.0000; neighbours 1 Ni at 2.29 Å, 3 Re at 2.45–2.47 Å
As ×4 at 0.3428 0.9075 0.0000; neighbours 3 Re at 2.44–2.55 Å, 1 As at 2.51 Å
As ×4 at 0.0342 0.9222 0.0000; neighbours 1 Ni at 2.35 Å, 3 Re at 2.49–2.57 Å, 1 As at 2.57 Å
As ×4 at 0.2916 0.5588 0.0000; neighbours 2 Ni at 2.40 Å, 1 Re at 2.52 Å, 1 As at 2.54 Å
Volume 311.4 Å³ per formula unit, formation energy -3.39 eV per formula unit

Li2UWO7
Space group Cc (No. 9), 88 atoms in the conventional cell
Cell: a = 7.345 Å, b = 13.903 Å, c = 10.129 Å, β = 90.13 °
Li ×4 at 0.4993 0.7110 0.4503; neighbours 5 O at 1.93–2.03 Å
Li ×4 at 0.8979 0.7296 0.4757; neighbours 4 O at 1.96–2.06 Å
Li ×4 at 0.7426 0.9001 0.7743; neighbours 5 O at 2.04–2.42 Å
Li ×4 at 0.2534 0.8982 0.7704; neighbours 5 O at 2.06–2.34 Å
U ×4 at 0.4989 0.9897 0.5354; neighbours 7 O at 1.83–2.44 Å
U ×4 at 0.9994 0.9630 0.4994; neighbours 7 O at 1.83–2.44 Å
W ×4 at 0.7491 0.6523 0.7408; neighbours 6 O at 1.75–2.21 Å
W ×4 at 0.2521 0.6510 0.7340; neighbours 6 O at 1.72–2.12 Å
O ×4 at 0.9904 0.8459 0.5822; neighbours 1 U at 1.83 Å, 1 Li at 2.06 Å
O ×4 at 0.9889 0.5980 0.4260; neighbours 1 U at 1.87 Å, 3 Li at 2.01–2.42 Å
O ×4 at 0.6869 0.6982 0.5860; neighbours 1 W at 1.75 Å, 2 Li at 1.95 Å
O ×4 at 0.3152 0.7024 0.5860; neighbours 1 W at 1.72 Å, 1 Li at 1.93 Å
O ×4 at 0.9998 0.6209 0.6950; neighbours 2 W at 1.94 Å, 1 U at 2.44 Å
O ×4 at 0.8026 0.7607 0.8198; neighbours 1 W at 1.75 Å, 2 Li at 2.00–2.04 Å
O ×4 at 0.2088 0.7576 0.8268; neighbours 1 W at 1.78 Å, 3 Li at 2.03–2.06 Å
O ×4 at 0.7203 0.5117 0.6416; neighbours 1 Li at 2.06 Å, 1 W at 2.21 Å, 2 U at 2.27–2.33 Å
O ×4 at 0.2816 0.5158 0.6416; neighbours 1 W at 2.11 Å, 1 Li at 2.12 Å, 2 U at 2.28–2.36 Å
O ×4 at 0.5052 0.8849 0.6453; neighbours 1 U at 1.83 Å, 2 Li at 2.19–2.25 Å
O ×4 at 0.5045 0.5729 0.3960; neighbours 1 U at 1.85 Å, 3 Li at 2.00–2.31 Å
O ×4 at 0.5000 0.6362 0.8008; neighbours 2 W at 1.94 Å, 1 U at 2.44 Å
O ×4 at 0.7829 0.5697 0.9051; neighbours 1 W at 2.04 Å, 2 U at 2.22–2.34 Å
O ×4 at 0.2178 0.5643 0.9039; neighbours 1 W at 2.12 Å, 2 U at 2.22–2.31 Å
Volume 129.3 Å³ per formula unit, formation energy -29.71 eV per formula unit

Li3V3O3F5
Space group Cm (No. 8), 28 atoms in the conventional cell
Cell: a = 10.307 Å, b = 5.879 Å, c = 5.909 Å, β = 124.06 °
Li ×2 at 0.5058 0.5000 0.9846; neighbours 1 O at 1.91 Å, 3 F at 1.94–2.02 Å
Li ×2 at 0.8857 0.5000 0.6421; neighbours 1 O at 1.99 Å, 5 F at 2.00–2.17 Å
Li ×2 at 0.7387 0.0000 0.2440; neighbours 2 O at 1.92–1.96 Å, 2 F at 1.96 Å
V ×2 at 0.8745 0.5000 0.1252; neighbours 2 O at 2.07 Å, 4 F at 2.08 Å
V ×4 at 0.6245 0.2386 0.6351; neighbours 3 O at 1.89–1.96 Å, 3 F at 2.06–2.11 Å, 1 V at 2.81 Å
O ×2 at 0.6339 0.5000 0.8456; neighbours 1 Li at 1.91 Å, 3 V at 1.95–2.07 Å
O ×2 at 0.6155 0.0000 0.3960; neighbours 1 Li at 1.92 Å, 3 V at 1.96–2.07 Å
O ×2 at 0.6183 0.0000 0.8443; neighbours 2 V at 1.89 Å, 2 Li at 1.96–1.99 Å
F ×2 at 0.6315 0.5000 0.3978; neighbours 2 Li at 2.02–2.17 Å, 2 V at 2.11 Å
F ×4 at 0.8836 0.2594 0.3914; neighbours 2 Li at 1.96–2.04 Å, 2 V at 2.06–2.08 Å
F ×4 at 0.8651 0.7421 0.8586; neighbours 2 Li at 1.94–2.00 Å, 2 V at 2.06–2.08 Å
Volume 148.3 Å³ per formula unit, formation energy -39.30 eV per formula unit

W12SiC16N4O40
Space group I-4 (No. 82), 146 atoms in the conventional cell
Cell: a = 13.425 Å, c = 11.842 Å
Si ×2 at 0.0000 0.0000 0.0000; neighbours 4 C at 1.94 Å
W ×8 at 0.1313 0.8560 0.6951; neighbours 6 O at 1.70–2.14 Å
W ×8 at 0.1363 0.1108 0.7008; neighbours 6 O at 1.70–2.29 Å
W ×8 at 0.2691 0.9661 0.5139; neighbours 6 O at 1.69–2.19 Å
C ×8 at 0.8771 0.0281 0.9198; neighbours 1 N at 1.28 Å, 1 O at 1.38 Å, 1 Si at 1.94 Å
C ×8 at 0.1374 0.6257 0.3893; neighbours 2 C at 1.34–1.39 Å, 1 O at 1.34 Å
C ×8 at 0.6374 0.0244 0.8641; neighbours 2 C at 1.39–1.44 Å
C ×8 at 0.7155 0.0734 0.9264; neighbours 2 C at 1.34–1.44 Å, 1 N at 1.37 Å
N ×8 at 0.3038 0.5562 0.4806; neighbours 2 C at 1.28–1.37 Å
O ×8 at 0.1651 0.7792 0.8023; neighbours 1 W at 1.70 Å
O ×8 at 0.2016 0.1614 0.8094; neighbours 1 W at 1.70 Å
O ×8 at 0.3906 0.9634 0.4774; neighbours 1 W at 1.69 Å
O ×8 at 0.5095 0.6254 0.2445; neighbours 2 W at 1.79–1.99 Å
O ×8 at 0.0760 0.7769 0.5881; neighbours 2 W at 1.81–2.00 Å
O ×8 at 0.1350 0.9781 0.8047; neighbours 1 C at 1.38 Å, 2 W at 2.09–2.17 Å
O ×8 at 0.6204 0.7103 0.0911; neighbours 2 W at 1.88 Å
O ×8 at 0.2619 0.8723 0.6308; neighbours 2 W at 1.87–1.92 Å
O ×8 at 0.2884 0.0866 0.6181; neighbours 1 C at 1.34 Å, 2 W at 2.05–2.29 Å
O ×8 at 0.1289 0.9934 0.6032; neighbours 3 W at 1.96–2.19 Å
Volume 1067.1 Å³ per formula unit, formation energy -78.81 eV per formula unit

AlVW2O8
Space group P2/c (No. 13), 24 atoms in the conventional cell
Cell: a = 4.930 Å, b = 5.419 Å, c = 10.177 Å, β = 116.56 °
Al ×2 at 0.5000 0.3660 0.2500; neighbours 6 O at 1.85–1.93 Å
V ×2 at 0.0000 0.6401 0.2500; neighbours 6 O at 1.95–2.03 Å
W ×4 at 0.7842 0.1407 0.0068; neighbours 6 O at 1.85–2.12 Å, 1 W at 2.67 Å
O ×4 at 0.7613 0.6276 0.3683; neighbours 1 W at 1.85 Å, 1 Al at 1.93 Å, 1 V at 2.03 Å
O ×4 at 0.3059 0.1194 0.8913; neighbours 2 W at 1.92–2.12 Å, 1 V at 2.03 Å
O ×4 at 0.2786 0.3781 0.3616; neighbours 1 Al at 1.90 Å, 1 V at 1.95 Å, 1 W at 1.98 Å
O ×4 at 0.7806 0.1386 0.3710; neighbours 1 Al at 1.85 Å, 2 W at 1.94–2.04 Å
Volume 121.6 Å³ per formula unit, formation energy -29.88 eV per formula unit


# Crystal structures (±1.2 kcal/mol per atom)

### Li2DyIn
Space group Fm-3m (No. 225), 16 atoms in the conventional cell
Cell: a = 6.784 Å
Li ×8 at 0.7500 0.2500 0.7500
Dy ×4 at 0.0000 0.5000 0.5000
In ×4 at 0.5000 0.5000 0.5000
Volume 78.1 Å³ per formula unit, formation energy −32 kcal/mol

### DyNiIn
Space group P-62m (No. 189), 9 atoms in the conventional cell
Cell: a = 7.368 Å, c = 3.757 Å
Dy ×3 at 0.4106 0.4106 0.0000
In ×3 at 0.7464 0.7464 0.5000
Ni ×2 at 0.6667 0.3333 0.5000
Ni ×1 at 0.0000 0.0000 0.0000
Volume 58.9 Å³ per formula unit, formation energy −42 kcal/mol

### DyNiIn2
Space group Cmcm (No. 63), 16 atoms in the conventional cell
Cell: a = 4.275 Å, b = 10.291 Å, c = 7.295 Å
Dy ×4 at 0.5000 0.4313 0.2500
In ×8 at 0.5000 0.1428 0.4499
Ni ×4 at 0.0000 0.2134 0.2500
Volume 80.2 Å³ per formula unit, formation energy −53 kcal/mol


# Polymorphs of Dy2CuIn3 (±4 kJ/mol)

A) P3m1, 137.5 Å³ per formula unit, relative energy 0.0 kJ/mol
   Dy: 3 Cu at 3.00 Å, 9 In at 3.10–3.58 Å, 8 Dy at 3.40–4.65 Å
   Dy: 9 In at 3.11–3.59 Å, 3 Cu at 3.38 Å, 8 Dy at 3.40–4.65 Å
   In: 3 Cu at 2.72 Å, 6 Dy at 3.13–3.23 Å, 1 In at 3.19 Å
   In: 4 In at 2.80–3.19 Å, 6 Dy at 3.11–3.58 Å
   In: 3 In at 2.80 Å, 1 Cu at 2.90 Å, 6 Dy at 3.10–3.59 Å
   Cu: 4 In at 2.72–2.90 Å, 6 Dy at 3.00–3.38 Å

B) Pmm2, 135.9 Å³ per formula unit, relative energy 4.1 kJ/mol
   Dy: 2 Cu at 3.13 Å, 10 In at 3.25–3.46 Å, 6 Dy at 3.55–4.69 Å
   Dy: 8 In at 3.10–3.31 Å, 4 Cu at 3.24 Å, 6 Dy at 3.55–4.69 Å
   In: 5 In at 2.81–3.55 Å, 6 Dy at 3.27–3.31 Å
   In: 2 Cu at 2.63 Å, 3 In at 2.82–3.55 Å, 6 Dy at 3.10–3.25 Å
   In: 1 Cu at 2.61 Å, 4 In at 2.81–3.55 Å, 6 Dy at 3.20–3.46 Å
   Cu: 3 In at 2.61–2.63 Å, 6 Dy at 3.13–3.24 Å


# Crystal structures (±0.05 eV/atom)

Dy6Co2In
Space group Immm (No. 71), 36 atoms in the conventional cell
Cell: a = 9.229 Å, b = 9.529 Å, c = 10.002 Å
Dy ×8 at 0.0000 0.7059 0.2370; neighbours 2 Co at 2.71–3.17 Å, 2 In at 3.08–3.28 Å, 12 Dy at 3.36–4.74 Å
Dy ×8 at 0.2861 0.6868 0.0000; neighbours 3 Co at 2.89–3.04 Å, 2 In at 3.18–3.58 Å, 10 Dy at 3.44–3.95 Å
Dy ×8 at 0.3093 0.5000 0.3229; neighbours 3 Co at 2.73–2.90 Å, 1 In at 3.36 Å, 10 Dy at 3.36–3.69 Å
In ×2 at 0.5000 0.0000 0.0000; neighbours 12 Dy at 3.28–3.58 Å
In ×2 at 0.0000 0.5000 0.0000; neighbours 8 Dy at 3.08–3.18 Å, 2 Co at 3.28 Å
Co ×4 at 0.5000 0.3446 0.5000; neighbours 8 Dy at 2.71–3.04 Å, 1 Co at 2.96 Å, 1 In at 3.28 Å
Co ×4 at 0.5000 0.5000 0.1146; neighbours 1 Co at 2.29 Å, 8 Dy at 2.73–3.17 Å
Volume 219.9 Å³ per formula unit, formation energy -0.291 eV/atom

Sm2MnGa6
Space group Fm-3m (No. 225), 36 atoms in the conventional cell
Cell: a = 8.746 Å
Sm ×8 at 0.2500 0.7500 0.7500; neighbours 12 Ga at 3.10 Å, 4 Mn at 3.79 Å, 6 Sm at 4.37 Å
Mn ×4 at 0.0000 0.0000 0.0000; neighbours 6 Ga at 2.47 Å, 8 Sm at 3.79 Å
Ga ×24 at 0.0000 0.0000 0.2820; neighbours 1 Mn at 2.47 Å, 4 Ga at 2.70 Å, 4 Sm at 3.10 Å
Volume 167.2 Å³ per formula unit, formation energy -0.641 eV/atom

Li11Ni13O24
Space group C2 (No. 5), 96 atoms in the conventional cell
Cell: a = 12.417 Å, b = 8.614 Å, c = 9.572 Å, β = 128.70 °
Li ×2 at 0.5000 0.6666 0.5000; neighbours 6 O at 2.05–2.16 Å
Li ×4 at 0.7514 0.9981 0.2449; neighbours 6 O at 1.99–2.23 Å
Li ×4 at 0.7519 0.6610 0.2508; neighbours 6 O at 2.00–2.23 Å
Li ×2 at 0.5000 0.1666 0.0000; neighbours 6 O at 2.12–2.16 Å
Li ×2 at 0.0000 0.3333 0.0000; neighbours 6 O at 2.02–2.20 Å
Li ×4 at 0.7501 0.8386 0.7497; neighbours 6 O at 2.00–2.23 Å
Li ×2 at 0.0000 0.8306 0.5000; neighbours 6 O at 2.07–2.18 Å
Li ×2 at 0.0000 0.5012 0.5000; neighbours 6 O at 2.03–2.17 Å
Ni ×4 at 0.8740 0.8326 0.1227; neighbours 6 O at 2.01–2.05 Å
Ni ×4 at 0.6244 0.6667 0.8757; neighbours 6 O at 1.89–2.07 Å
Ni ×4 at 0.8715 0.3355 0.6246; neighbours 6 O at 1.89–2.06 Å
Ni ×4 at 0.8766 0.0004 0.6286; neighbours 6 O at 1.86–2.06 Å
Ni ×4 at 0.6288 0.1653 0.3791; neighbours 6 O at 1.89–2.08 Å
Ni ×2 at 0.0000 0.0005 0.0000; neighbours 6 O at 1.99–2.03 Å
Ni ×4 at 0.3772 0.9991 0.1296; neighbours 6 O at 1.90–2.08 Å
O ×4 at 0.5505 0.8446 0.6908; neighbours 3 Ni at 1.89–2.07 Å, 3 Li at 2.03–2.17 Å
O ×4 at 0.5562 0.5097 0.6965; neighbours 3 Ni at 1.89–2.05 Å, 3 Li at 2.05–2.18 Å
O ×4 at 0.8105 0.8237 0.4464; neighbours 3 Ni at 1.91–2.06 Å, 3 Li at 2.07–2.18 Å
O ×4 at 0.8143 0.1686 0.4599; neighbours 3 Ni at 1.91–1.93 Å, 3 Li at 2.09–2.23 Å
O ×4 at 0.6792 0.8358 0.0363; neighbours 3 Ni at 1.90–2.01 Å, 3 Li at 2.03–2.23 Å
O ×4 at 0.9349 0.8417 0.8057; neighbours 4 Ni at 1.93–2.08 Å, 2 Li at 2.00–2.12 Å
O ×4 at 0.9488 0.1672 0.8193; neighbours 4 Ni at 1.89–2.06 Å, 2 Li at 2.02–2.14 Å
O ×4 at 0.9225 0.5032 0.7852; neighbours 3 Ni at 1.89–2.08 Å, 3 Li at 1.99–2.20 Å
O ×4 at 0.7020 0.9981 0.5667; neighbours 3 Ni at 1.86–2.02 Å, 3 Li at 2.00–2.17 Å
O ×4 at 0.8055 0.6521 0.9462; neighbours 3 Ni at 1.90–2.05 Å, 3 Li at 2.00–2.23 Å
O ×4 at 0.3141 0.5001 0.9375; neighbours 4 Ni at 1.99–2.04 Å, 2 Li at 2.00 Å
O ×4 at 0.0529 0.6587 0.6943; neighbours 3 Ni at 1.90–2.04 Å, 3 Li at 2.05–2.14 Å
Volume 399.5 Å³ per formula unit, formation energy -1.523 eV/atom

KCuF3
Space group I4/mcm (No. 140), 20 atoms in the conventional cell
Cell: a = 5.814 Å, c = 7.795 Å
K ×4 at 0.5000 0.5000 0.7500; neighbours 12 F at 2.84–2.91 Å
Cu ×4 at 0.0000 0.5000 0.0000; neighbours 6 F at 1.88–2.23 Å
F ×8 at 0.7716 0.2716 0.5000; neighbours 2 Cu at 1.88–2.23 Å, 4 K at 2.84 Å
F ×4 at 0.5000 0.0000 0.2500; neighbours 2 Cu at 1.95 Å, 4 K at 2.91 Å
Volume 65.9 Å³ per formula unit, formation energy -2.400 eV/atom

SrNiSmO4
Space group I4mm (No. 107), 14 atoms in the conventional cell
Cell: a = 3.764 Å, c = 12.085 Å
Sr ×2 at 0.5000 0.5000 0.8586; neighbours 9 O at 2.38–2.69 Å
Sm ×2 at 0.0000 0.0000 0.6378; neighbours 9 O at 2.28–2.68 Å
Ni ×2 at 0.0000 0.0000 0.9972; neighbours 6 O at 1.89–2.06 Å
O ×2 at 0.5000 0.5000 0.6612; neighbours 1 Ni at 1.98 Å, 1 Sr at 2.38 Å, 4 Sm at 2.68 Å
O ×2 at 0.0000 0.0000 0.8264; neighbours 1 Ni at 2.06 Å, 1 Sm at 2.28 Å, 4 Sr at 2.69 Å
O ×4 at 0.0000 0.5000 0.5094; neighbours 2 Ni at 1.89 Å, 2 Sm at 2.44 Å, 2 Sr at 2.62 Å
Volume 85.6 Å³ per formula unit, formation energy -2.669 eV/atom

LuPt2In
Space group Fm-3m (No. 225), 16 atoms in the conventional cell
Cell: a = 6.611 Å
Lu ×4 at 0.5000 0.0000 0.0000; neighbours 8 Pt at 2.86 Å, 6 In at 3.31 Å, 12 Lu at 4.67 Å
In ×4 at 0.0000 0.0000 0.0000; neighbours 8 Pt at 2.86 Å, 6 Lu at 3.31 Å
Pt ×8 at 0.7500 0.7500 0.7500; neighbours 4 Lu at 2.86 Å, 4 In at 2.86 Å, 6 Pt at 3.31 Å
Volume 72.2 Å³ per formula unit, formation energy -0.965 eV/atom

PrGa3
Space group P6_3/mmc (No. 194), 8 atoms in the conventional cell
Cell: a = 6.432 Å, c = 4.491 Å
Pr ×2 at 0.3333 0.6667 0.7500; neighbours 12 Ga at 3.08–3.23 Å, 8 Pr at 4.34–4.49 Å
Ga ×6 at 0.1438 0.2876 0.2500; neighbours 6 Ga at 2.76–2.77 Å, 4 Pr at 3.08–3.23 Å
Volume 80.5 Å³ per formula unit, formation energy -0.684 eV/atom

SrAuO3
Space group Pm-3m (No. 221), 5 atoms in the conventional cell
Cell: a = 4.039 Å
Sr ×1 at 0.5000 0.5000 0.5000; neighbours 12 O at 2.86 Å
Au ×1 at 0.0000 0.0000 0.0000; neighbours 6 O at 2.02 Å
O ×3 at 0.0000 0.0000 0.5000; neighbours 2 Au at 2.02 Å, 4 Sr at 2.86 Å
Volume 65.9 Å³ per formula unit, formation energy -1.157 eV/atom